# Reaction energies between solids at 0 K (computed, machine-learned potential)

3 CdBr2 + Al2Te3 -> 3 CdTe + 2 AlBr3   -114 ± 40 kJ/mol
3 BeCl2 + Mg3N2 -> Be3N2 + 3 MgCl2   -592 ± 50 kJ/mol
3 CdCl2 + 2 LuBr3 -> 3 CdBr2 + 2 LuCl3   -103 ± 12 kJ/mol
4 Ag3N + 3 ZrCl4 -> 12 AgCl + Zr3N4   -976 ± 100 kJ/mol
4 ScF3 + 3 ZrO2 -> 2 Sc2O3 + 3 ZrF4   309 ± 40 kJ/mol
3 BaO + Nd2S3 -> 3 BaS + Nd2O3   -400 ± 20 kJ/mol

* * *

6 AgCl + La2Te3 → 3 Ag2Te + 2 LaCl3   -603 ± 50 kJ/mol
3 CaTe + 2 LaF3 → 3 CaF2 + La2Te3   -34 ± 40 kJ/mol
SrI2 + BaS → SrS + BaI2   -49 ± 11 kJ/mol
2 ZnBr2 + HfI4 → 2 ZnI2 + HfBr4   -6 ± 8 kJ/mol
3 CaS + 2 NdCl3 → 3 CaCl2 + Nd2S3   -70 ± 30 kJ/mol
BeS + SrF2 → BeF2 + SrS   -25 ± 11 kJ/mol

* * *

Ga2Se3 + 2 NdBr3 -> 2 GaBr3 + Nd2Se3   55 ± 9 kcal/mol
6 CsF + Nd2Se3 -> 3 Cs2Se + 2 NdF3   -30 ± 12 kcal/mol
2 Sr3N2 + 3 HfSe2 -> 6 SrSe + Hf3N4   -488 ± 15 kcal/mol
3 KI + YCl3 -> 3 KCl + YI3   15 ± 1.7 kcal/mol
6 AgF + Ca3N2 -> 2 Ag3N + 3 CaF2   -342 ± 13 kcal/mol
6 Ag2Te + Zr3N4 -> 4 Ag3N + 3 ZrTe2   411 ± 20 kcal/mol